Lowest-energy products of mixtures of solids, 0 K (computed)

Tm2S3 + Gd2S3: no products of lower energy found
16 Sm2Te3 + 24 Pt ⟶ 5 SmPt3 + 3 Pt3Te4 + 9 Sm3Te4   -2.50 ± 1.5 eV
TlI + CrI3: no products of lower energy found
In2O3 + SrO ⟶ SrIn2O4   -0.54 ± 0.12 eV
RhBr3 + Lu ⟶ Rh + LuBr3   -5.88 ± 0.1 eV
CaBr2 + Tm: no products of lower energy found
NiTe + Tm2Te3: no products of lower energy found
2 IrTe2 + 4 Sn ⟶ SnTe + Ir2Sn3Te3   -2.32 ± 0.4 eV
GeO2 + Re2O7: no products of lower energy found
BaBr2 + EuBr3: no products of lower energy found

ScBr3 + PdBr2: no products of lower energy found

18 NiS + 18 Co → 3 Co3Ni + Co9S8 + 5 Ni3S2
Formation energies (eV): NiS -0.952; Co 0.000; Co3Ni -0.081; Co9S8 -8.859; Ni3S2 -2.310.
ΔE = 3×(-0.081) + 1×(-8.859) + 5×(-2.310) − 18×(-0.952) − 18×(0.000) ≈ -3.52 ± 1.4 eV

RuF4 + WF6: no products of lower energy found

PF5 + BF3: no products of lower energy found

4 CaO + 2 Sc → 3 Ca + CaSc2O4
Formation energies (eV): CaO -6.584; Sc 0.000; Ca 0.000; CaSc2O4 -26.650.
ΔE = 3×(0.000) + 1×(-26.650) − 4×(-6.584) − 2×(0.000) ≈ -0.31 ± 0.2 eV

HCl + LaCl3: no products of lower energy found

GeI4 + YI3: no products of lower energy found
TbN + Mg3N2: no products of lower energy found
2 HI + Fe = H2 + FeI2   -27 ± 6 kcal/mol
LiBr + Nd: no products of lower energy found
LiCl + TaCl5: no products of lower energy found
HfSe2 + SrSe: no products of lower energy found
Rb2O + Tm2O3 = 2 RbTmO2   -31 ± 3 kcal/mol
Tm2Se3 + Ir: no products of lower energy found
Rb2S + Mo: no products of lower energy found
ZrS2 + Sc2S3: no products of lower energy found